## Bond lengths by coordination number (computed, from a machine-learned potential)

bond	neighbours	average length, median (Å)	average length, middle 80% (Å)	crystals	example
Ni(II)–Cl	6	2.41	2.39–2.42	8	NiGa2Cl8


## Polymorphs of NiH44C12N8Cl2O10 (±12 kcal/mol)

A) P1, 771.0 Å³ per formula unit, energy above the lowest 409.8 kcal/mol
   Ni: 2 N at 1.74–1.80 Å
   H: 0 to 1 C at 1.08–1.10 Å, 0 to 1 O at 0.97–1.00 Å, 0 to 1 N at 1.01–1.03 Å
   C: 0 to 3 H at 1.08–1.10 Å, 0 to 1 O at 1.38 Å, 0 to 2 N at 1.15–1.49 Å, 0 to 2 C at 1.47–1.52 Å
   N: 0 to 2 H at 1.01–1.03 Å, 1 to 2 C at 1.15–1.49 Å, 0 to 1 Ni at 1.74–1.80 Å
   O: 1 to 2 H at 0.97–1.00 Å, 0 to 1 C at 1.38 Å, 0 to 1 O at 1.45 Å

B) P-1, 668.3 Å³ per formula unit, energy above the lowest 0.0 kcal/mol
   Ni: 6 O at 2.03–2.06 Å
   H: 0 to 1 O at 0.97–0.99 Å, 0 to 1 C at 1.09 Å
   C: 2 H at 1.09 Å, 2 N at 1.47 Å
   N: 3 C at 1.47 Å
   O: 2 H at 0.97–0.99 Å, 0 to 1 Ni at 2.03–2.06 Å

C) P1, 683.4 Å³ per formula unit, energy above the lowest 142.9 kcal/mol
   Ni: 3 O at 1.86–2.09 Å, 1 N at 2.21 Å
   H: 0 to 1 O at 0.96–0.99 Å, 0 to 1 N at 1.01 Å, 0 to 1 C at 1.08 Å
   C: 1 to 3 H at 1.08 Å, 1 to 2 N at 1.27–1.47 Å, 0 to 1 C at 1.50 Å
   N: 1 to 2 C at 1.27–1.47 Å, 0 to 1 N at 1.39 Å, 0 to 1 H at 1.01 Å, 0 to 1 Ni at 2.21 Å
   O: 1 to 2 H at 0.96–0.99 Å, 0 to 1 Ni at 1.86–2.09 Å

D) P-1, 677.2 Å³ per formula unit, energy above the lowest 201.5 kcal/mol
   Ni: 6 O at 2.02–2.09 Å
   H: 0 to 1 O at 0.96–1.01 Å, 0 to 1 N at 1.01 Å, 0 to 1 C at 1.08–1.10 Å
   C: 2 H at 1.08–1.10 Å, 0 to 2 N at 1.46–1.48 Å, 0 to 1 C at 1.33 Å
   N: 2 to 3 C at 1.46–1.48 Å, 0 to 1 H at 1.01 Å
   O: 1 to 2 H at 0.96–1.01 Å, 0 to 1 O at 1.45 Å, 0 to 1 Ni at 2.02–2.09 Å


## Lowest-energy products of mixtures of solids, 0 K

NiCl2 + PaCl5: no products of lower energy found

36 GaBr3 + 27 Zr ⟶ 21 GaBr2 + 22 ZrBr3 + 5 ZrGa3
Formation energies (kJ/mol): GaBr3 -373.38; Zr 0.00; GaBr2 -259.52; ZrBr3 -604.28; ZrGa3 -220.44.
ΔE = 21×(-259.52) + 22×(-604.28) + 5×(-220.44) − 36×(-373.38) − 27×(0.00) ≈ -6405 ± 80 kJ/mol

CoI2 + LaI3: no products of lower energy found

Er2O3 + Dy: no products of lower energy found

AgI + Tl ⟶ Ag + TlI
Formation energies (kJ/mol): AgI -62; Tl 0; Ag 0; TlI -123.
ΔE = 1×(0) + 1×(-123) − 1×(-62) − 1×(0) = -61 ± 6 kJ/mol

7 Sm2Te3 + 14 Lu ⟶ Lu11Te4 + 3 LuTe + 14 SmTe
Formation energies (kJ/mol): Sm2Te3 -811.38; Lu 0.00; Lu11Te4 -1093.61; LuTe -258.65; SmTe -365.18.
ΔE = 1×(-1093.61) + 3×(-258.65) + 14×(-365.18) − 7×(-811.38) − 14×(0.00) ≈ -1302 ± 150 kJ/mol


## ECl3O12, E = Gd, Tb, Dy, Er and Tm, space group P6_3/m (No. 176) (±0.03 eV/atom)

- GdCl3O12: a 9.386 Å, c 5.634 Å, volume per formula unit 214.9 Å³, E–O distance 2.36 Å, formation energy -0.601 eV/atom
- TbCl3O12: a 9.363 Å, c 5.612 Å, volume per formula unit 213.0 Å³, E–O distance 2.35 Å, formation energy -0.596 eV/atom
- DyCl3O12: a 9.105 Å, c 5.643 Å, volume per formula unit 202.6 Å³, E–O distance 2.36 Å, formation energy -0.606 eV/atom
- ErCl3O12: a 9.084 Å, c 5.594 Å, volume per formula unit 199.9 Å³, E–O distance 2.33 Å, formation energy -0.603 eV/atom
- TmCl3O12: a 9.075 Å, c 5.565 Å, volume per formula unit 198.5 Å³, E–O distance 2.32 Å, formation energy -0.596 eV/atom


## TClO, T = La, Ce, Pr, Nd, Sm, Eu, Gd, Dy, Ho, Er and Tm, space group P4/nmm (No. 129) (±0.7 kcal/mol per atom)

| compound | a (Å) | c (Å) | volume per formula unit (Å³) | T–O distance (Å) | formation energy from the elements (kcal/mol) |
| --- | --- | --- | --- | --- | --- |
| LaClO | 4.094 | 6.853 | 57.4 | 2.38 | -244 |
| CeClO | 4.042 | 6.810 | 55.6 | 2.35 | -243 |
| PrClO | 4.013 | 6.777 | 54.6 | 2.33 | -240 |
| NdClO | 3.987 | 6.748 | 53.6 | 2.32 | -240 |
| SmClO | 3.947 | 6.695 | 52.1 | 2.29 | -238 |
| EuClO | 3.928 | 6.700 | 51.7 | 2.28 | -217 |
| GdClO | 3.917 | 6.639 | 50.9 | 2.27 | -238 |
| DyClO | 3.880 | 6.596 | 49.6 | 2.24 | -238 |
| HoClO | 3.862 | 6.572 | 49.0 | 2.23 | -239 |
| ErClO | 3.850 | 6.541 | 48.5 | 2.22 | -239 |
| TmClO | 3.835 | 6.542 | 48.1 | 2.21 | -237 |


## Crystal structures (±0.03 eV/atom)

### Y2ClO4
Space group P1 (No. 1), 28 atoms in the conventional cell
Cell: a = 3.548 Å, b = 11.352 Å, c = 12.207 Å, α = 108.05 °, β = 95.98 °, γ = 93.70 °
Y ×1; neighbours 5 O at 2.12–2.94 Å, 3 Cl at 2.86–2.90 Å
Y ×1; neighbours 3 O at 2.12–2.30 Å, 4 Cl at 2.76–2.98 Å
Y ×1; neighbours 3 O at 2.12–2.29 Å, 4 Cl at 2.76–3.00 Å
Y ×1; neighbours 5 O at 2.11–3.10 Å, 3 Cl at 2.86–2.90 Å
Y ×1; neighbours 7 O at 2.18–2.44 Å
Y ×1; neighbours 7 O at 2.13–2.75 Å
Y ×1; neighbours 7 O at 2.12–2.69 Å
Y ×1; neighbours 7 O at 2.18–2.44 Å
Cl ×1; neighbours 3 Y at 2.76–2.83 Å
Cl ×1; neighbours 4 Y at 2.86–3.00 Å
Cl ×1; neighbours 4 Y at 2.86–2.98 Å
Cl ×1; neighbours 3 Y at 2.76–2.84 Å
O ×1; neighbours 1 O at 1.20 Å, 1 Y at 2.69 Å
O ×1; neighbours 1 O at 1.20 Å
O ×1; neighbours 1 O at 1.21 Å
O ×1; neighbours 1 O at 1.21 Å, 1 Y at 2.75 Å
O ×1; neighbours 3 Y at 2.12–2.18 Å
O ×1; neighbours 3 Y at 2.11–2.19 Å
O ×1; neighbours 3 Y at 2.12–2.19 Å
O ×1; neighbours 3 Y at 2.12–2.18 Å
O ×1; neighbours 1 O at 1.52 Å, 3 Y at 2.37–2.44 Å
O ×1; neighbours 1 O at 1.52 Å, 3 Y at 2.34–2.43 Å
O ×1; neighbours 1 O at 1.52 Å, 3 Y at 2.33–2.45 Å
O ×1; neighbours 1 O at 1.52 Å, 3 Y at 2.38–2.44 Å
O ×1; neighbours 4 Y at 2.20–2.42 Å
O ×1; neighbours 5 Y at 2.28–2.94 Å
O ×1; neighbours 5 Y at 2.28–3.10 Å
O ×1; neighbours 4 Y at 2.19–2.42 Å
Volume 115.6 Å³ per formula unit, formation energy -2.745 eV/atom

---

### YClO
Space group P4/nmm (No. 129), 6 atoms in the conventional cell
Cell: a = 3.878 Å, c = 6.581 Å
Y ×2; neighbours 4 O at 2.23 Å, 6 Cl at 3.02–3.56 Å
Cl ×2; neighbours 6 Y at 3.02–3.56 Å
O ×2; neighbours 4 Y at 2.23 Å
Volume 49.5 Å³ per formula unit, formation energy -3.506 eV/atom
Same arrangement of atoms: BaBrF, DyClO, RbLiS

---

### ZnCl2O14
Space group P-1 (No. 2), 17 atoms in the conventional cell
Cell: a = 4.631 Å, b = 7.861 Å, c = 7.905 Å, α = 113.86 °, β = 96.90 °, γ = 105.68 °
Zn ×1; neighbours 6 O at 2.07–2.14 Å, 2 Cl at 2.69 Å
Cl ×2; neighbours 4 O at 1.40–1.47 Å, 1 Zn at 2.69 Å
O ×2; neighbours 1 O at 1.21 Å
O ×2; neighbours 1 O at 1.21 Å
O ×2; neighbours 1 O at 1.21 Å
O ×2; neighbours 1 Cl at 1.45 Å, 1 Zn at 2.07 Å
O ×2; neighbours 1 Cl at 1.40 Å
O ×2; neighbours 1 Cl at 1.46 Å, 1 Zn at 2.13 Å
O ×2; neighbours 1 Cl at 1.47 Å, 1 Zn at 2.14 Å
Volume 244.7 Å³ per formula unit, formation energy -0.161 eV/atom

---

### ZrCl4O16
Space group P1 (No. 1), 42 atoms in the conventional cell
Cell: a = 7.847 Å, b = 7.873 Å, c = 12.979 Å, α = 74.52 °, β = 72.54 °, γ = 60.36 °
Zr ×1; neighbours 6 O at 1.89–2.29 Å, 3 Cl at 2.87–3.39 Å
Zr ×1; neighbours 6 O at 1.89–2.28 Å, 3 Cl at 2.87–3.38 Å
Cl ×1; neighbours 3 O at 1.43–1.90 Å
Cl ×1; neighbours 3 O at 1.43–1.90 Å
Cl ×1; neighbours 3 O at 1.43–1.54 Å, 1 Zr at 2.87 Å
Cl ×1; neighbours 3 O at 1.43–1.54 Å, 1 Zr at 2.87 Å
Cl ×1; neighbours 4 O at 1.40–1.51 Å, 1 Zr at 2.88 Å
Cl ×1; neighbours 4 O at 1.40–1.51 Å, 1 Zr at 2.88 Å
Cl ×1; neighbours 3 O at 1.44–1.65 Å, 1 Zr at 3.39 Å
Cl ×1; neighbours 3 O at 1.44–1.65 Å, 1 Zr at 3.38 Å
O ×1; neighbours 1 Cl at 1.43 Å
O ×1; neighbours 1 Cl at 1.43 Å
O ×1; neighbours 1 O at 1.35 Å, 1 Cl at 1.90 Å
O ×1; neighbours 1 O at 1.35 Å, 1 Cl at 1.90 Å
O ×1; neighbours 1 Cl at 1.43 Å
O ×1; neighbours 1 Cl at 1.43 Å
O ×1; neighbours 1 Cl at 1.43 Å
O ×1; neighbours 1 Cl at 1.43 Å
O ×1; neighbours 1 Cl at 1.40 Å
O ×1; neighbours 1 Cl at 1.40 Å
O ×1; neighbours 1 Cl at 1.65 Å, 1 Zr at 1.99 Å
O ×1; neighbours 1 Cl at 1.65 Å, 1 Zr at 1.99 Å
O ×1; neighbours 1 O at 1.21 Å
O ×1; neighbours 1 O at 1.21 Å
O ×1; neighbours 1 Cl at 1.51 Å, 1 Zr at 2.19 Å
O ×1; neighbours 1 Cl at 1.51 Å, 1 Zr at 2.19 Å
O ×1; neighbours 1 Cl at 1.49 Å, 1 Zr at 2.28 Å
O ×1; neighbours 1 Cl at 1.49 Å, 1 Zr at 2.29 Å
O ×1; neighbours 1 Cl at 1.54 Å, 1 Zr at 2.17 Å
O ×1; neighbours 1 Cl at 1.54 Å, 1 Zr at 2.17 Å
O ×1; neighbours 1 Cl at 1.54 Å, 1 Zr at 2.19 Å
O ×1; neighbours 1 Cl at 1.54 Å, 1 Zr at 2.19 Å
O ×1; neighbours 1 O at 1.21 Å
O ×1; neighbours 1 O at 1.21 Å
O ×1; neighbours 1 O at 1.35 Å, 1 Zr at 1.89 Å
O ×1; neighbours 1 O at 1.35 Å, 1 Zr at 1.89 Å
O ×1; neighbours 1 Cl at 1.44 Å
O ×1; neighbours 1 Cl at 1.44 Å
O ×1; neighbours 1 Cl at 1.44 Å
O ×1; neighbours 1 Cl at 1.44 Å
O ×1; neighbours 1 Cl at 1.41 Å
O ×1; neighbours 1 Cl at 1.41 Å
Volume 329.0 Å³ per formula unit, formation energy -0.321 eV/atom

---

### ZrCl4O16
Space group Cc (No. 9), 84 atoms in the conventional cell
Cell: a = 12.081 Å, b = 8.832 Å, c = 12.634 Å, β = 108.12 °
Zr ×4; neighbours 9 O at 2.12–2.65 Å, 3 Cl at 2.85–2.87 Å
Cl ×4; neighbours 4 O at 1.40–1.51 Å, 1 Zr at 2.86 Å
Cl ×4; neighbours 4 O at 1.40–1.50 Å, 1 Zr at 2.85 Å
Cl ×4; neighbours 4 O at 1.40–1.50 Å, 1 Zr at 2.87 Å
Cl ×4; neighbours 1 O at 1.57 Å
O ×4; neighbours 1 Cl at 1.50 Å, 1 Zr at 2.21 Å
O ×4; neighbours 1 Cl at 1.51 Å, 1 Zr at 2.20 Å
O ×4; neighbours 1 Cl at 1.50 Å, 1 Zr at 2.20 Å
O ×4; neighbours 1 Cl at 1.50 Å, 1 Zr at 2.20 Å
O ×4; neighbours 1 Cl at 1.50 Å, 1 Zr at 2.22 Å
O ×4; neighbours 1 Cl at 1.50 Å, 1 Zr at 2.20 Å
O ×4; neighbours 1 O at 1.34 Å, 1 Zr at 2.20 Å
O ×4; neighbours 1 O at 1.38 Å, 1 Zr at 2.12 Å
O ×4; neighbours 1 Cl at 1.40 Å
O ×4; neighbours 1 Cl at 1.40 Å
O ×4; neighbours 1 Cl at 1.40 Å
O ×4; neighbours 1 Cl at 1.40 Å
O ×4; neighbours 1 Cl at 1.40 Å
O ×4; neighbours 1 Cl at 1.40 Å
O ×4; neighbours 2 O at 1.34–1.38 Å, 1 Zr at 2.65 Å
O ×4; neighbours 1 Cl at 1.57 Å
Volume 320.3 Å³ per formula unit, formation energy -0.318 eV/atom

---

### ZrCl4O16
Space group C2/c (No. 15), 84 atoms in the conventional cell
Cell: a = 12.560 Å, b = 7.741 Å, c = 13.112 Å, β = 108.92 °
Zr ×4; neighbours 8 O at 2.19 Å, 4 Cl at 2.84 Å
Cl ×8; neighbours 4 O at 1.40–1.51 Å, 1 Zr at 2.84 Å
Cl ×8; neighbours 4 O at 1.40–1.51 Å, 1 Zr at 2.84 Å
O ×8; neighbours 1 Cl at 1.51 Å, 1 Zr at 2.19 Å
O ×8; neighbours 1 Cl at 1.51 Å, 1 Zr at 2.19 Å
O ×8; neighbours 1 Cl at 1.40 Å
O ×8; neighbours 1 Cl at 1.40 Å
O ×8; neighbours 1 Cl at 1.50 Å, 1 Zr at 2.19 Å
O ×8; neighbours 1 Cl at 1.50 Å, 1 Zr at 2.19 Å
O ×8; neighbours 1 Cl at 1.40 Å
O ×8; neighbours 1 Cl at 1.40 Å
Volume 301.5 Å³ per formula unit, formation energy -0.408 eV/atom